Relaxed crystal structures (computed, ±0.05 eV/atom)

### CdTiO3
Space group Pbcm (No. 57), 20 atoms in the conventional cell
Cell: a = 2.982 Å, b = 9.920 Å, c = 7.304 Å
Ti ×4 at 0.3131 0.7500 0.0000; neighbours 6 O at 1.86–2.14 Å
Cd ×4 at 0.2392 0.0063 0.7500; neighbours 8 O at 2.26–2.54 Å
O ×4 at 0.2524 0.6799 0.7500; neighbours 2 Ti at 1.96 Å, 2 Cd at 2.26–2.29 Å
O ×8 at 0.7487 0.8764 0.9414; neighbours 2 Ti at 1.86–2.14 Å, 3 Cd at 2.40–2.54 Å
Volume 54.0 Å³ per formula unit, formation energy -2.464 eV/atom

### Zr5Sn
Space group P-62m (No. 189), 6 atoms in the conventional cell
Cell: a = 5.508 Å, c = 5.128 Å
Zr ×2 at 0.6667 0.3333 0.0000; neighbours 9 Zr at 3.18 Å, 3 Sn at 3.18 Å
Zr ×3 at 0.0000 0.3198 0.5000; neighbours 10 Zr at 3.05–3.25 Å, 2 Sn at 3.11 Å
Sn ×1 at 0.0000 0.0000 0.0000; neighbours 12 Zr at 3.11–3.18 Å
Volume 134.7 Å³ per formula unit, formation energy -0.238 eV/atom
Same arrangement of atoms: Ca5Mg, MgIn5, Mg5In, MgGa5

### Mg6NiZn
Space group Amm2 (No. 38), 16 atoms in the conventional cell
Cell: a = 4.776 Å, b = 6.112 Å, c = 10.347 Å
Mg ×4 at 0.0000 0.2658 0.0954; neighbours 2 Zn at 2.82–3.18 Å, 8 Mg at 2.86–3.25 Å, 2 Ni at 2.88 Å
Mg ×2 at 0.0000 0.5000 0.8371; neighbours 10 Mg at 2.95–3.03 Å, 2 Zn at 3.06 Å
Mg ×4 at 0.5000 0.2411 0.9066; neighbours 2 Ni at 2.89–3.12 Å, 2 Zn at 2.91 Å, 8 Mg at 2.95–3.17 Å
Mg ×2 at 0.5000 0.5000 0.6621; neighbours 10 Mg at 2.97–3.03 Å, 2 Ni at 3.06 Å
Zn ×2 at 0.0000 0.5000 0.3308; neighbours 10 Mg at 2.82–3.18 Å, 2 Ni at 2.93 Å
Ni ×2 at 0.5000 0.5000 0.1660; neighbours 10 Mg at 2.88–3.12 Å, 2 Zn at 2.93 Å
Volume 151.0 Å³ per formula unit, formation energy 0.031 eV/atom

### HfRhSn
Space group P-62c (No. 190), 18 atoms in the conventional cell
Cell: a = 7.269 Å, c = 7.184 Å
Hf ×6 at 0.0191 0.4072 0.7500; neighbours 5 Rh at 2.80–2.94 Å, 6 Sn at 3.01–3.19 Å, 6 Hf at 3.60–4.05 Å
Sn ×6 at 0.2701 0.2701 0.5000; neighbours 4 Rh at 2.66–2.69 Å, 6 Hf at 3.01–3.19 Å, 2 Sn at 3.40 Å
Rh ×4 at 0.3333 0.6667 0.4646; neighbours 3 Sn at 2.69 Å, 6 Hf at 2.80–2.94 Å, 1 Rh at 3.08 Å
Rh ×2 at 0.0000 0.0000 0.7500; neighbours 6 Sn at 2.66 Å, 3 Hf at 2.89 Å
Volume 54.8 Å³ per formula unit, formation energy -0.852 eV/atom
Same arrangement of atoms: ZrIrSn, HfCoSn, ScPtSn, ZrRhSn

### BaPbO3
Space group C2/m (No. 12), 20 atoms in the conventional cell
Cell: a = 8.501 Å, b = 8.444 Å, c = 5.986 Å, β = 134.54 °
Ba ×4 at 0.2466 0.5000 0.9970; neighbours 12 O at 2.68–3.38 Å
Pb ×4 at 0.7500 0.2500 0.5000; neighbours 6 O at 2.14 Å
O ×4 at 0.6888 0.5000 0.4448; neighbours 2 Pb at 2.14 Å, 4 Ba at 2.68–3.38 Å
O ×4 at 0.0000 0.2806 0.0000; neighbours 2 Pb at 2.15 Å, 4 Ba at 2.81–3.19 Å
O ×4 at 0.0000 0.2860 0.5000; neighbours 2 Pb at 2.15 Å, 4 Ba at 2.79–3.23 Å
Volume 76.6 Å³ per formula unit, formation energy -1.962 eV/atom

### Ba4U8As2O33
Space group Pmn2_1 (No. 31), 94 atoms in the conventional cell
Cell: a = 15.506 Å, b = 7.019 Å, c = 14.038 Å
Ba ×4 at 0.7495 0.3016 0.7454; neighbours 10 O at 2.58–3.25 Å
Ba ×2 at 0.0000 0.4179 0.2432; neighbours 8 O at 2.69–2.84 Å
Ba ×2 at 0.0000 0.5779 0.7648; neighbours 9 O at 2.74–2.97 Å
U ×4 at 0.8609 0.5045 0.9940; neighbours 7 O at 1.84–2.36 Å
U ×2 at 0.0000 0.0010 0.0001; neighbours 6 O at 2.00–2.23 Å
U ×4 at 0.6244 0.5025 0.0013; neighbours 6 O at 1.83–2.38 Å
U ×2 at 0.5000 0.0029 0.0009; neighbours 6 O at 1.87–2.25 Å
U ×4 at 0.7694 0.0040 0.0005; neighbours 7 O at 1.80–2.41 Å
As ×2 at 0.5000 0.9102 0.2486; neighbours 4 O at 1.65–1.71 Å
As ×2 at 0.5000 0.0915 0.7529; neighbours 4 O at 1.65–1.72 Å
O ×4 at 0.8644 0.4663 0.1240; neighbours 1 U at 1.85 Å, 2 Ba at 2.71–2.95 Å
O ×4 at 0.8492 0.5458 0.8648; neighbours 1 U at 1.84 Å, 2 Ba at 2.74–2.85 Å
O ×4 at 0.9013 0.1813 0.9840; neighbours 3 U at 2.00–2.41 Å
O ×4 at 0.8998 0.8243 0.0163; neighbours 3 U at 2.00–2.39 Å
O ×4 at 0.5866 0.7724 0.2474; neighbours 1 As at 1.65 Å, 2 Ba at 2.59–2.81 Å
O ×4 at 0.5864 0.2298 0.7553; neighbours 1 As at 1.65 Å, 2 Ba at 2.58–2.82 Å
O ×4 at 0.6253 0.4424 0.1280; neighbours 1 U at 1.83 Å, 2 Ba at 2.74–3.12 Å
O ×4 at 0.6261 0.5627 0.8746; neighbours 1 U at 1.83 Å, 2 Ba at 2.69–3.21 Å
O ×2 at 0.5000 0.0698 0.1574; neighbours 1 As at 1.70 Å, 1 U at 2.25 Å, 1 Ba at 2.90 Å
O ×2 at 0.5000 0.9324 0.8444; neighbours 1 As at 1.70 Å, 1 U at 2.25 Å, 1 Ba at 2.84 Å
O ×2 at 0.5000 0.0602 0.3450; neighbours 1 As at 1.71 Å, 1 U at 2.22 Å, 1 Ba at 2.78 Å
O ×2 at 0.5000 0.9412 0.6566; neighbours 1 As at 1.72 Å, 1 U at 2.23 Å, 1 Ba at 2.80 Å
O ×4 at 0.7378 0.3188 0.9768; neighbours 3 U at 2.21–2.32 Å, 1 Ba at 3.25 Å
O ×4 at 0.7375 0.6870 0.0263; neighbours 3 U at 2.21–2.35 Å, 1 Ba at 3.08 Å
O ×4 at 0.7690 0.0277 0.1285; neighbours 1 U at 1.81 Å, 1 Ba at 2.85 Å
O ×4 at 0.7683 0.9806 0.8725; neighbours 1 U at 1.80 Å, 1 Ba at 2.89 Å
O ×2 at 0.5000 0.3092 0.9809; neighbours 3 U at 2.17–2.38 Å
O ×2 at 0.5000 0.6968 0.0203; neighbours 3 U at 2.17–2.38 Å
O ×4 at 0.6205 0.0033 0.0010; neighbours 2 U at 1.87–2.31 Å
O ×2 at 0.0000 0.5114 0.9737; neighbours 2 U at 2.18 Å, 1 Ba at 2.97 Å
Volume 763.9 Å³ per formula unit, formation energy -3.137 eV/atom